# Lowest-energy products of mixtures of solids, 0 K (computed)

RhCl3 + Ir: no products of lower energy found

PuF4 + SiF4: no products of lower energy found

Na2O + Re: no products of lower energy found


# LiCrRh2 polymorphs (±0.6 kcal/mol)

A) C2/m, 52.5 Å³ per formula unit, energy above the lowest 10.6 kcal/mol
   Li: 6 Rh at 2.54–2.62 Å, 2 Li at 2.69 Å, 4 Cr at 2.71 Å
   Cr: 6 Rh at 2.59 Å, 2 Cr at 2.69 Å, 4 Li at 2.71 Å
   Rh: 3 Li at 2.54–2.62 Å, 3 Cr at 2.59 Å, 6 Rh at 2.68–2.75 Å
B) Fm-3m, 49.9 Å³ per formula unit, energy above the lowest 0.0 kcal/mol
   Li: 8 Rh at 2.53 Å, 6 Cr at 2.92 Å
   Cr: 8 Rh at 2.53 Å, 6 Li at 2.92 Å
   Rh: 4 Cr at 2.53 Å, 4 Li at 2.53 Å, 6 Rh at 2.92 Å


# CsRhH6N6O8 polymorphs (±14 kJ/mol)

A) P2_1/c, 259.2 Å³ per formula unit, energy above the lowest 4.9 kJ/mol; a = 9.442 Å, b = 10.181 Å, c = 14.206 Å, β = 130.6 °
   Cs: 11 O at 3.10–4.01 Å
   H: 1 N at 1.02 Å
   Rh: 6 N at 2.03–2.07 Å
   N: 0 to 2 O at 1.23 Å, 1 Rh at 2.03–2.07 Å, 0 to 3 H at 1.02 Å
   O: 1 N at 1.23 Å, 1 to 2 Cs at 3.10–4.01 Å
B) P2_12_12_1, 261.6 Å³ per formula unit, energy above the lowest 0.0 kJ/mol; a = 6.914 Å, b = 11.523 Å, c = 13.131 Å
   Cs: 11 O at 3.04–3.99 Å
   H: 1 N at 1.02 Å
   Rh: 6 N at 2.02–2.06 Å
   N: 0 to 2 O at 1.23 Å, 1 Rh at 2.02–2.06 Å, 0 to 3 H at 1.02 Å
   O: 1 N at 1.23 Å, 0 to 2 Cs at 3.04–3.99 Å


# RhCu3 polymorphs (±3 kJ/mol)

A) I4/mmm, 48.9 Å³ per formula unit, energy above the lowest 0.1 kJ/mol; a = 3.699 Å, c = 7.142 Å
   Cu (0.000, 0.500, 0.250): 4 Rh at 2.57 Å, 8 Cu at 2.57–2.62 Å
   Cu (0.500, 0.500, 0.000): 8 Cu at 2.57 Å, 4 Rh at 2.62 Å
   Rh (0.000, 0.000, 0.000): 12 Cu at 2.57–2.62 Å

B) P6_3/mmc, 48.8 Å³ per formula unit, energy above the lowest 0.0 kJ/mol; a = 5.184 Å, c = 4.194 Å
   Cu (0.329, 0.165, 0.750): 8 Cu at 2.56–2.62 Å, 4 Rh at 2.59 Å
   Rh (0.667, 0.333, 0.250): 12 Cu at 2.59 Å